# Crystal structures (calculated, ±0.03 eV per atom)

K3BiCl6
Space group Fm-3m (No. 225), 40 atoms in the conventional cell
Cell: a = 11.110 Å
K ×8 at 0.2500 0.7500 0.2500; neighbours 12 Cl at 3.93 Å
K ×4 at 0.5000 0.0000 0.0000; neighbours 6 Cl at 2.89 Å
Bi ×4 at 0.5000 0.5000 0.0000; neighbours 6 Cl at 2.67 Å
Cl ×24 at 0.7401 0.0000 0.5000; neighbours 1 Bi at 2.67 Å, 5 K at 2.89–3.93 Å
Volume 342.8 Å³ per formula unit, formation energy -16.81 eV per formula unit

CaTb3Mn4O12
Space group Pm (No. 6), 20 atoms in the conventional cell
Cell: a = 5.267 Å, b = 7.415 Å, c = 5.677 Å, β = 90.01 °
Ca ×1 at 0.4867 0.0000 0.4326; neighbours 9 O at 2.29–3.10 Å
Tb ×1 at 0.0163 0.0000 0.9240; neighbours 9 O at 2.26–3.14 Å
Tb ×1 at 0.5179 0.5000 0.5761; neighbours 9 O at 2.26–3.16 Å
Tb ×1 at 0.9829 0.5000 0.0745; neighbours 9 O at 2.27–3.13 Å
Mn ×2 at 0.0038 0.7520 0.4980; neighbours 6 O at 1.90–2.15 Å
Mn ×2 at 0.4984 0.2483 0.0033; neighbours 6 O at 1.90–2.11 Å
O ×1 at 0.6017 0.0000 0.0276; neighbours 2 Mn at 1.93 Å, 2 Tb at 2.26–3.14 Å, 1 Ca at 2.38 Å
O ×1 at 0.9074 0.0000 0.5336; neighbours 2 Mn at 1.92 Å, 2 Ca at 2.29–3.10 Å, 1 Tb at 2.29 Å
O ×1 at 0.3994 0.5000 0.9717; neighbours 2 Mn at 1.95 Å, 3 Tb at 2.27–3.13 Å
O ×1 at 0.1057 0.5000 0.4679; neighbours 2 Mn at 1.95 Å, 3 Tb at 2.26–3.16 Å
O ×2 at 0.1952 0.7954 0.1766; neighbours 2 Mn at 1.90–2.11 Å, 2 Tb at 2.29–2.53 Å, 1 Ca at 2.60 Å
O ×2 at 0.2935 0.2053 0.6902; neighbours 2 Mn at 1.90–2.10 Å, 1 Ca at 2.34 Å, 2 Tb at 2.49–2.57 Å
O ×2 at 0.7933 0.3022 0.8153; neighbours 2 Mn at 1.93–2.15 Å, 3 Tb at 2.30–2.60 Å
O ×2 at 0.7069 0.6934 0.3125; neighbours 2 Mn at 1.93–2.11 Å, 2 Tb at 2.30–2.45 Å, 1 Ca at 2.64 Å
Volume 221.7 Å³ per formula unit, formation energy -58.38 eV per formula unit